# Crystal structures (computed, from a machine-learned potential, ±5 kJ/mol per atom)

### Li4CoCr3O8
Space group C2/m (No. 12), 32 atoms in the conventional cell
Cell: a = 9.924 Å, b = 5.734 Å, c = 5.022 Å, β = 109.18 °
Li ×4 at 0.2462 0.0000 0.4898; neighbours 6 O at 2.06–2.17 Å
Li ×4 at 0.0000 0.7544 0.5000; neighbours 6 O at 2.08–2.11 Å
Cr ×2 at 0.5000 0.0000 0.0000; neighbours 6 O at 1.98 Å
Cr ×4 at 0.2500 0.7500 0.0000; neighbours 6 O at 1.98 Å
Co ×2 at 0.0000 0.0000 0.0000; neighbours 6 O at 1.94 Å
O ×4 at 0.3712 0.0000 0.2293; neighbours 3 Cr at 1.98 Å, 3 Li at 2.08–2.11 Å
O ×4 at 0.8737 0.0000 0.2236; neighbours 1 Co at 1.94 Å, 2 Cr at 1.98 Å, 3 Li at 2.08–2.15 Å
O ×8 at 0.3810 0.7449 0.7758; neighbours 1 Co at 1.94 Å, 2 Cr at 1.98 Å, 3 Li at 2.06–2.17 Å
Volume 135.0 Å³ per formula unit, formation energy -3467 kJ/mol

---

### TmPdGa2
Space group Cmcm (No. 63), 16 atoms in the conventional cell
Cell: a = 4.331 Å, b = 9.945 Å, c = 6.543 Å
Tm ×4 at 0.5000 0.0858 0.2500; neighbours 5 Pd at 2.86–3.47 Å, 10 Ga at 2.96–3.30 Å, 4 Tm at 3.69–4.33 Å
Ga ×8 at 0.5000 0.3712 0.4477; neighbours 2 Ga at 2.59–2.65 Å, 3 Pd at 2.60–2.63 Å, 5 Tm at 2.96–3.30 Å
Pd ×4 at 0.0000 0.2980 0.2500; neighbours 6 Ga at 2.60–2.63 Å, 5 Tm at 2.86–3.47 Å
Volume 70.5 Å³ per formula unit, formation energy -345 kJ/mol

---

### PO4
Space group P1 (No. 1), 40 atoms in the conventional cell
Cell: a = 5.548 Å, b = 9.862 Å, c = 10.617 Å, α = 89.11 °, β = 88.69 °, γ = 87.39 °
P ×1 at 0.6660 0.8024 0.1177; neighbours 4 O at 1.44–1.63 Å, 1 P at 2.34 Å
P ×1 at 0.4357 0.2070 0.8471; neighbours 4 O at 1.44–1.64 Å, 1 P at 2.34 Å
P ×1 at 0.8347 0.7852 0.3178; neighbours 4 O at 1.44–1.64 Å, 1 P at 2.34 Å
P ×1 at 0.3810 0.7179 0.6192; neighbours 4 O at 1.44–1.63 Å, 1 P at 2.34 Å
P ×1 at 0.0794 0.2542 0.7377; neighbours 4 O at 1.43–1.64 Å, 1 P at 2.34 Å
P ×1 at 0.5208 0.2431 0.3729; neighbours 4 O at 1.49–1.61 Å, 1 P at 2.36 Å
P ×1 at 0.2091 0.7338 0.8216; neighbours 4 O at 1.44–1.64 Å, 1 P at 2.34 Å
P ×1 at 0.8752 0.2618 0.2483; neighbours 4 O at 1.45–1.64 Å, 1 P at 2.36 Å
O ×1 at 0.6394 0.9631 0.0791; neighbours 1 O at 1.36 Å, 1 P at 1.63 Å
O ×1 at 0.5045 0.0506 0.8092; neighbours 1 O at 1.41 Å, 1 P at 1.63 Å
O ×1 at 0.8352 0.9403 0.3682; neighbours 1 O at 1.35 Å, 1 P at 1.63 Å
O ×1 at 0.3895 0.5579 0.5846; neighbours 1 O at 1.36 Å, 1 P at 1.62 Å
O ×1 at 0.0449 0.1158 0.6608; neighbours 1 O at 1.41 Å, 1 P at 1.62 Å
O ×1 at 0.3253 0.3472 0.4000; neighbours 1 P at 1.49 Å
O ×1 at 0.1950 0.5776 0.8746; neighbours 1 O at 1.36 Å, 1 P at 1.64 Å
O ×1 at 0.8962 0.4077 0.1925; neighbours 1 P at 1.56 Å
O ×1 at 0.5831 0.7099 0.0267; neighbours 1 P at 1.44 Å
O ×1 at 0.5945 0.2726 0.9294; neighbours 1 P at 1.44 Å
O ×1 at 0.9356 0.6785 0.3965; neighbours 1 P at 1.44 Å
O ×1 at 0.4735 0.8101 0.5260; neighbours 1 P at 1.44 Å
O ×1 at 0.8990 0.3616 0.7223; neighbours 1 P at 1.43 Å
O ×1 at 0.4407 0.1190 0.4445; neighbours 1 P at 1.51 Å
O ×1 at 0.1163 0.8385 0.9044; neighbours 1 P at 1.44 Å
O ×1 at 0.0631 0.1609 0.2169; neighbours 1 P at 1.45 Å
O ×1 at 0.5658 0.7896 0.2617; neighbours 2 P at 1.62 Å
O ×1 at 0.3609 0.2758 0.7114; neighbours 2 P at 1.60–1.64 Å
O ×1 at 0.9345 0.7934 0.1719; neighbours 2 P at 1.61–1.64 Å
O ×1 at 0.4788 0.7257 0.7620; neighbours 2 P at 1.61 Å
O ×1 at 0.1531 0.1977 0.8781; neighbours 2 P at 1.60–1.64 Å
O ×1 at 0.5948 0.2237 0.2268; neighbours 2 P at 1.61–1.64 Å
O ×1 at 0.1106 0.7328 0.6787; neighbours 2 P at 1.62 Å
O ×1 at 0.7945 0.2794 0.3973; neighbours 2 P at 1.60–1.64 Å
O ×1 at 0.9612 0.5586 0.9071; neighbours 1 O at 1.36 Å
O ×1 at 0.2002 0.4097 0.1214; neighbours 1 O at 1.18 Å
O ×1 at 0.6260 0.5231 0.5618; neighbours 1 O at 1.36 Å
O ×1 at 0.0355 0.9583 0.4342; neighbours 1 O at 1.35 Å
O ×1 at 0.2936 0.5099 0.1477; neighbours 1 O at 1.18 Å
O ×1 at 0.7988 0.0851 0.6589; neighbours 2 O at 1.41–1.51 Å
O ×1 at 0.3982 0.9923 0.0729; neighbours 1 O at 1.36 Å
O ×1 at 0.7557 0.0283 0.7901; neighbours 2 O at 1.41–1.51 Å
Volume 72.5 Å³ per formula unit, formation energy -560 kJ/mol

---

### MnCO3
Space group P2_1/c (No. 14), 20 atoms in the conventional cell
Cell: a = 5.869 Å, b = 5.221 Å, c = 6.799 Å, β = 96.68 °
Mn ×4 at 0.9135 0.2256 0.0899; neighbours 6 O at 1.88–2.28 Å
C ×4 at 0.4318 0.3990 0.0488; neighbours 2 O at 1.23–1.28 Å, 1 C at 1.52 Å
O ×4 at 0.2190 0.4523 0.0454; neighbours 1 C at 1.28 Å, 2 Mn at 2.03–2.20 Å
O ×4 at 0.5316 0.2080 0.1201; neighbours 1 C at 1.23 Å, 1 Mn at 2.28 Å
O ×4 at 0.0631 0.9106 0.1636; neighbours 3 Mn at 1.88–1.93 Å
Volume 51.7 Å³ per formula unit, formation energy -784 kJ/mol

---

### Nd2Cu4Sn5
Space group I4mm (No. 107), 22 atoms in the conventional cell
Cell: a = 4.385 Å, c = 24.804 Å
Nd ×2 at 0.5000 0.5000 0.4972; neighbours 5 Cu at 3.17–3.38 Å, 8 Sn at 3.23–3.24 Å, 4 Nd at 4.38 Å
Nd ×2 at 0.5000 0.5000 0.1813; neighbours 12 Cu at 3.16–3.32 Å, 5 Sn at 3.40–3.68 Å, 4 Nd at 4.38 Å
Cu ×4 at 0.0000 0.5000 0.0897; neighbours 6 Cu at 2.44–3.10 Å, 2 Sn at 2.60 Å, 4 Nd at 3.16–3.17 Å
Cu ×2 at 0.0000 0.0000 0.1333; neighbours 5 Cu at 2.35–2.44 Å, 5 Nd at 3.32–3.38 Å
Cu ×2 at 0.0000 0.0000 0.2279; neighbours 1 Cu at 2.35 Å, 4 Sn at 2.62 Å, 4 Nd at 3.31 Å
Sn ×4 at 0.0000 0.5000 0.2861; neighbours 2 Cu at 2.62 Å, 5 Sn at 2.85–3.10 Å, 2 Nd at 3.40 Å
Sn ×4 at 0.0000 0.5000 0.4008; neighbours 5 Sn at 2.85–3.10 Å, 2 Nd at 3.24 Å
Sn ×2 at 0.5000 0.5000 0.0331; neighbours 4 Cu at 2.60 Å, 5 Nd at 3.23–3.68 Å
Volume 238.4 Å³ per formula unit, formation energy -353 kJ/mol
Same arrangement of atoms: Pr2Cu4Sn5, Sm2Cu4Sn5, Dy2Cu4Sn5

---

### KPrW2O8
Space group C2/m (No. 12), 48 atoms in the conventional cell
Cell: a = 10.177 Å, b = 10.755 Å, c = 7.486 Å, β = 126.17 °
K ×4 at 0.6888 0.0000 0.0260; neighbours 8 O at 2.55–2.96 Å
Pr ×4 at 0.5000 0.1947 0.5000; neighbours 8 O at 2.42–2.51 Å
W ×4 at 0.2012 0.0000 0.4447; neighbours 6 O at 1.78–2.15 Å
W ×4 at 0.5000 0.3358 0.0000; neighbours 6 O at 1.77–2.18 Å
O ×8 at 0.2199 0.1256 0.2377; neighbours 2 W at 1.91–2.15 Å, 1 Pr at 2.43 Å, 1 K at 2.96 Å
O ×8 at 0.4533 0.2357 0.1431; neighbours 1 W at 1.77 Å, 1 Pr at 2.46 Å, 1 K at 2.82 Å
O ×8 at 0.8304 0.8727 0.4338; neighbours 1 W at 1.78 Å, 1 Pr at 2.42 Å, 1 K at 2.84 Å
O ×4 at 0.9839 0.0000 0.1577; neighbours 3 W at 1.97–2.18 Å, 1 K at 2.55 Å
O ×4 at 0.5749 0.0000 0.3934; neighbours 1 W at 1.84 Å, 2 Pr at 2.51 Å, 1 K at 2.67 Å
Volume 165.4 Å³ per formula unit, formation energy -3142 kJ/mol

---

### CuXeSb3F23
Space group P2_1/c (No. 14), 112 atoms in the conventional cell
Cell: a = 10.876 Å, b = 10.165 Å, c = 18.672 Å, β = 125.32 °
Cu ×2 at 0.5000 0.5000 0.5000; neighbours 6 F at 1.89–2.13 Å
Cu ×2 at 0.0000 0.0000 0.5000; neighbours 6 F at 1.90–2.14 Å
Sb ×4 at 0.7758 0.7062 0.4789; neighbours 6 F at 1.84–1.96 Å
Sb ×4 at 0.3082 0.7866 0.5111; neighbours 6 F at 1.85–1.97 Å
Sb ×4 at 0.7973 0.9881 0.2582; neighbours 6 F at 1.85–1.94 Å
Xe ×4 at 0.2132 0.9461 0.2562; neighbours 5 F at 1.81–1.85 Å
F ×4 at 0.3426 0.0559 0.2547; neighbours 1 Xe at 1.81 Å
F ×4 at 0.2292 0.0740 0.3310; neighbours 1 Xe at 1.84 Å
F ×4 at 0.2362 0.8559 0.1789; neighbours 1 Xe at 1.85 Å
F ×4 at 0.0747 0.0524 0.1653; neighbours 1 Xe at 1.83 Å
F ×4 at 0.3929 0.8746 0.3474; neighbours 1 Xe at 1.84 Å
F ×4 at 0.6555 0.5777 0.4888; neighbours 1 Sb at 1.93 Å, 1 Cu at 1.98 Å
F ×4 at 0.9303 0.6877 0.5985; neighbours 1 Sb at 1.87 Å
F ×4 at 0.8614 0.5754 0.4528; neighbours 1 Sb at 1.84 Å
F ×4 at 0.8992 0.8347 0.4689; neighbours 1 Cu at 1.90 Å, 1 Sb at 1.96 Å
F ×4 at 0.6229 0.7284 0.3611; neighbours 1 Sb at 1.85 Å
F ×4 at 0.6977 0.8406 0.5083; neighbours 1 Sb at 1.85 Å
F ×4 at 0.4087 0.6671 0.4774; neighbours 1 Cu at 1.89 Å, 1 Sb at 1.97 Å
F ×4 at 0.4573 0.9082 0.5424; neighbours 1 Sb at 1.85 Å
F ×4 at 0.1985 0.8481 0.3949; neighbours 1 Sb at 1.88 Å
F ×4 at 0.2056 0.9042 0.5389; neighbours 1 Sb at 1.90 Å, 1 Cu at 2.14 Å
F ×4 at 0.1602 0.6608 0.4750; neighbours 1 Sb at 1.85 Å
F ×4 at 0.4222 0.7146 0.6230; neighbours 1 Sb at 1.85 Å
F ×4 at 0.9519 0.0208 0.3814; neighbours 1 Sb at 1.94 Å, 1 Cu at 1.97 Å
F ×4 at 0.9496 0.9514 0.2425; neighbours 1 Sb at 1.88 Å
F ×4 at 0.8140 0.1652 0.2361; neighbours 1 Sb at 1.88 Å
F ×4 at 0.6504 0.9593 0.1368; neighbours 1 Sb at 1.89 Å, 1 Cu at 2.13 Å
F ×4 at 0.6519 0.0318 0.2761; neighbours 1 Sb at 1.85 Å
F ×4 at 0.7962 0.8124 0.2835; neighbours 1 Sb at 1.85 Å
Volume 421.1 Å³ per formula unit, formation energy -5085 kJ/mol

---

### AgTmS2
Space group P4_12_12 (No. 92), 32 atoms in the conventional cell
Cell: a = 7.539 Å, c = 12.183 Å
Tm ×8 at 0.0007 0.2499 0.1280; neighbours 6 S at 2.69–2.71 Å
Ag ×8 at 0.9870 0.7380 0.1773; neighbours 5 S at 2.50–3.15 Å
S ×8 at 0.7331 0.4831 0.0997; neighbours 2 Ag at 2.50–2.87 Å, 3 Tm at 2.69–2.71 Å
S ×8 at 0.0168 0.2669 0.9065; neighbours 3 Ag at 2.51–3.15 Å, 3 Tm at 2.69 Å
Volume 86.6 Å³ per formula unit, formation energy -595 kJ/mol
Same arrangement of atoms: AgHoS2, AgYS2


# Crystal structures (±0.03 eV per atom)

### Ba5MgBi3O11
Space group P1 (No. 1), 20 atoms in the conventional cell
Cell: a = 6.351 Å, b = 6.354 Å, c = 9.605 Å, α = 80.86 °, β = 89.24 °, γ = 88.45 °
Ba ×1 at 0.0258 0.4846 0.7659; neighbours 9 O at 2.59–3.58 Å
Ba ×1 at 0.9764 0.3733 0.1701; neighbours 6 O at 2.48–2.91 Å
Ba ×1 at 0.9482 0.0675 0.5224; neighbours 5 O at 2.50–2.72 Å
Ba ×1 at 0.4763 0.0166 0.7602; neighbours 10 O at 2.62–3.60 Å
Ba ×1 at 0.4724 0.9044 0.1789; neighbours 8 O at 2.54–3.59 Å
Mg ×1 at 0.4085 0.1892 0.3969; neighbours 4 O at 1.95–2.03 Å
Bi ×1 at 0.9879 0.9314 0.9831; neighbours 5 O at 2.02–2.38 Å
Bi ×1 at 0.4952 0.4439 0.9941; neighbours 6 O at 2.18–2.55 Å
Bi ×1 at 0.4930 0.5913 0.5290; neighbours 4 O at 2.06–2.33 Å
O ×1 at 0.7489 0.2095 0.9552; neighbours 2 Bi at 2.23–2.28 Å, 4 Ba at 2.88–3.20 Å
O ×1 at 0.7320 0.6954 0.0010; neighbours 2 Bi at 2.23 Å, 4 Ba at 2.82–3.33 Å
O ×1 at 0.2490 0.1951 0.9705; neighbours 2 Bi at 2.29–2.38 Å, 4 Ba at 2.83–2.91 Å
O ×1 at 0.0246 0.9187 0.7755; neighbours 1 Bi at 2.02 Å, 5 Ba at 2.51–3.58 Å
O ×1 at 0.7795 0.4335 0.5622; neighbours 1 Bi at 2.06 Å, 3 Ba at 2.59–3.60 Å
O ×1 at 0.4354 0.6134 0.7387; neighbours 2 Bi at 2.07–2.55 Å, 2 Ba at 2.62–2.75 Å
O ×1 at 0.2328 0.6689 0.0388; neighbours 2 Bi at 2.25 Å, 4 Ba at 2.67–3.55 Å
O ×1 at 0.2911 0.2950 0.5651; neighbours 1 Mg at 1.98 Å, 1 Bi at 2.28 Å, 3 Ba at 2.63–2.92 Å
O ×1 at 0.5848 0.9480 0.4816; neighbours 1 Mg at 1.95 Å, 1 Bi at 2.33 Å, 3 Ba at 2.50–3.06 Å
O ×1 at 0.5504 0.3357 0.2178; neighbours 1 Mg at 2.03 Å, 1 Bi at 2.18 Å, 3 Ba at 2.75–3.59 Å
O ×1 at 0.1731 0.0680 0.3073; neighbours 1 Mg at 1.97 Å, 3 Ba at 2.48–2.54 Å
Volume 382.6 Å³ per formula unit, formation energy -43.86 eV per formula unit

---

### MgTm2Nb2O8
Space group C2 (No. 5), 26 atoms in the conventional cell
Cell: a = 6.493 Å, b = 14.733 Å, c = 5.134 Å, β = 128.90 °
Tm ×2 at 0.5000 0.6545 0.5000; neighbours 6 O at 2.17–2.41 Å
Tm ×2 at 0.0000 0.8245 0.0000; neighbours 6 O at 2.18–2.32 Å
Mg ×2 at 0.5000 0.9831 0.5000; neighbours 4 O at 1.97 Å
Nb ×2 at 0.5000 0.8198 0.0000; neighbours 6 O at 1.97–2.27 Å
Nb ×2 at 0.0000 0.6763 0.5000; neighbours 6 O at 2.00–2.20 Å
O ×4 at 0.2196 0.5786 0.5114; neighbours 1 Mg at 1.98 Å, 1 Nb at 2.00 Å, 1 Tm at 2.17 Å
O ×4 at 0.3272 0.9045 0.1048; neighbours 1 Mg at 1.97 Å, 1 Nb at 1.97 Å, 1 Tm at 2.18 Å
O ×4 at 0.2408 0.7122 0.9817; neighbours 2 Nb at 2.00–2.27 Å, 2 Tm at 2.24–2.32 Å
O ×4 at 0.2616 0.7756 0.5197; neighbours 2 Nb at 2.03–2.20 Å, 2 Tm at 2.20–2.41 Å
Volume 191.1 Å³ per formula unit, formation energy -40.38 eV per formula unit

---

### AgCuSe
Space group P4/nmm (No. 129), 6 atoms in the conventional cell, origin choice 2
Cell: a = 4.061 Å, c = 6.238 Å
Cu ×2 at 0.2500 0.7500 0.0000; neighbours 4 Se at 2.56 Å
Ag ×2 at 0.2500 0.2500 0.6809; neighbours 5 Se at 2.70–2.90 Å
Se ×2 at 0.2500 0.2500 0.2489; neighbours 4 Cu at 2.56 Å, 5 Ag at 2.70–2.90 Å
Volume 51.4 Å³ per formula unit, formation energy -0.55 eV per formula unit